## Relaxed crystal structures (calculated, machine-learned potential, ±0.05 eV/atom)

Cu3Mo2O10
Space group P2_1/c (No. 14), 30 atoms in the conventional cell
Cell: a = 5.364 Å, b = 13.752 Å, c = 7.341 Å, β = 131.51 °
Cu ×2 at 0.0000 0.5000 0.5000
Cu ×4 at 0.6120 0.4090 0.9970
Mo ×4 at 0.4152 0.3431 0.3882
O ×4 at 0.4390 0.2837 0.9369
O ×4 at 0.4365 0.4059 0.6026
O ×4 at 0.0143 0.3666 0.1025
O ×4 at 0.7333 0.3857 0.3932
O ×4 at 0.2229 0.4729 0.8568
Volume 202.8 Å³ per formula unit, formation energy -1.273 eV/atom

MgH16C4N2S4O16F12
Space group P1 (No. 1), 110 atoms in the conventional cell
Cell: a = 6.942 Å, b = 12.736 Å, c = 17.210 Å, α = 90.00 °, β = 89.99 °, γ = 87.47 °
Mg: neighbours 6 O at 1.97–2.49 Å
H: neighbours 0 to 1 O at 0.97–1.01 Å, 0 to 1 C at 1.08 Å, 0 to 1 F at 0.95 Å, 0 to 1 S at 1.34 Å
C: neighbours 0 to 1 H at 1.08 Å, 2 to 3 F at 1.29–1.34 Å
S: neighbours 0 to 3 O at 1.46–1.71 Å, 0 to 1 H at 1.34 Å, 0 to 1 N at 1.72 Å
N: neighbours 1 O at 1.21 Å, 1 S at 1.72 Å
O: neighbours 0 to 2 H at 0.97–1.01 Å, 0 to 1 O at 1.21 Å, 0 to 1 S at 1.46–1.71 Å, 0 to 1 Mg at 1.97–2.49 Å, 0 to 1 N at 1.21 Å
F: neighbours 0 to 1 C at 1.29–1.34 Å, 0 to 1 H at 0.95 Å
Volume 760.1 Å³ per formula unit, formation energy -0.976 eV/atom

MnXeSb3F23
Space group Pnma (No. 62), 112 atoms in the conventional cell
Cell: a = 10.120 Å, b = 15.609 Å, c = 11.302 Å
Mn ×4 at 0.5000 0.5000 0.0000
Sb ×8 at 0.8047 0.5219 0.7978
Sb ×4 at 0.5010 0.2500 0.9419
Xe ×4 at 0.9488 0.2500 0.9570
F ×4 at 0.0473 0.2500 0.0906
F ×8 at 0.0714 0.3311 0.9133
F ×8 at 0.8576 0.3323 0.0413
F ×8 at 0.9387 0.5581 0.8968
F ×8 at 0.6712 0.4816 0.6999
F ×8 at 0.7443 0.6333 0.7796
F ×8 at 0.8596 0.4081 0.8161
F ×8 at 0.6905 0.5088 0.9336
F ×8 at 0.9192 0.5354 0.6627
F ×4 at 0.3245 0.2500 0.9836
F ×4 at 0.5576 0.2500 0.0974
F ×4 at 0.4524 0.2500 0.7816
F ×4 at 0.6779 0.2500 0.8908
F ×8 at 0.5019 0.3725 0.9388
Volume 446.3 Å³ per formula unit, formation energy -2.016 eV/atom

* * *

## Relaxed crystal structures (±0.03 eV/atom)

Sb2N3I9
Space group P-1 (No. 2), 56 atoms in the conventional cell
Cell: a = 7.291 Å, b = 14.248 Å, c = 21.207 Å, α = 91.96 °, β = 96.93 °, γ = 92.46 °
Sb ×2 at 0.5921 0.1507 0.6428; neighbours 5 I at 2.68–2.82 Å
Sb ×2 at 0.7227 0.6642 0.1573; neighbours 3 I at 2.71–2.78 Å
Sb ×2 at 0.7893 0.7990 0.8280; neighbours 4 I at 2.71–3.10 Å
Sb ×2 at 0.8542 0.3476 0.3614; neighbours 3 I at 2.72–2.74 Å
I ×2 at 0.3639 0.0026 0.5798; neighbours 1 Sb at 2.82 Å
I ×2 at 0.7762 0.5160 0.0742; neighbours 1 Sb at 2.78 Å
I ×2 at 0.9040 0.0742 0.6043; neighbours 1 Sb at 2.76 Å
I ×2 at 0.3616 0.6714 0.1097; neighbours 1 Sb at 2.71 Å
I ×2 at 0.8245 0.2825 0.7179; neighbours 1 Sb at 2.79 Å
I ×2 at 0.6088 0.8734 0.2555; neighbours 1 Sb at 2.77 Å
I ×2 at 0.8027 0.8964 0.7212; neighbours 1 Sb at 2.71 Å
I ×2 at 0.6858 0.5737 0.2677; neighbours 1 Sb at 2.75 Å
I ×2 at 0.4588 0.2808 0.5634; neighbours 1 Sb at 2.68 Å
I ×2 at 0.6902 0.9230 0.0833; neighbours 1 I at 2.74 Å
I ×2 at 0.5638 0.6463 0.7881; neighbours 1 Sb at 2.72 Å
I ×2 at 0.8855 0.2847 0.1784; neighbours 1 Sb at 2.72 Å
I ×2 at 0.5552 0.9456 0.8893; neighbours 1 I at 2.74 Å, 1 Sb at 3.10 Å
I ×2 at 0.1863 0.4425 0.3629; neighbours 1 Sb at 2.72 Å
I ×2 at 0.1011 0.8807 0.9786; neighbours 1 I at 2.72 Å
I ×2 at 0.7188 0.4610 0.4504; neighbours 1 Sb at 2.74 Å
I ×2 at 0.9308 0.7156 0.0051; neighbours 1 I at 2.72 Å
I ×2 at 0.9775 0.2103 0.4409; neighbours 1 Sb at 2.74 Å
N ×2 at 0.8921 0.4820 0.7970
N ×2 at 0.6946 0.1313 0.2831
N ×2 at 0.8775 0.1197 0.8404
N ×2 at 0.0080 0.6574 0.4200
N ×2 at 0.4711 0.2407 0.3956
N ×2 at 0.4557 0.7132 0.9520
Volume 545.8 Å³ per formula unit, formation energy 0.929 eV/atom

---

GdTe
Space group Fm-3m (No. 225), 8 atoms in the conventional cell
Cell: a = 6.142 Å
Gd ×4 at 0.0000 0.0000 0.0000; neighbours 6 Te at 3.07 Å, 12 Gd at 4.34 Å
Te ×4 at 0.0000 0.5000 0.0000; neighbours 6 Gd at 3.07 Å
Volume 57.9 Å³ per formula unit, formation energy -1.563 eV/atom
Same arrangement of atoms: NbC, LaSb, PuP, CeP